## Crystal structures of Mg5Sb (computed, ±7 meV/atom)

A) Cm, 138.2 Å³ per formula unit, relative energy 21 meV/atom; a = 11.783 Å, b = 3.275 Å, c = 7.462 Å, β = 106.4 °
   Mg (0.502, 0.500, 0.998): 10 Mg at 3.16–3.28 Å, 2 Sb at 3.22 Å
   Mg (0.669, 0.000, 0.332): 9 Mg at 3.11–3.28 Å, 3 Sb at 3.18–3.20 Å
   Mg (0.555, 0.500, 0.606): 2 Sb at 3.10 Å, 10 Mg at 3.13–3.28 Å
   Mg (0.829, 0.500, 0.670): 11 Mg at 3.13–3.28 Å, 1 Sb at 3.18 Å
   Mg (0.720, 0.000, 0.944): 10 Mg at 3.11–3.28 Å, 2 Sb at 3.21 Å
   Sb (0.892, 0.500, 0.283): 10 Mg at 3.10–3.22 Å, 2 Sb at 3.28 Å
B) P-62m, 137.7 Å³ per formula unit, relative energy 23 meV/atom; a = 5.524 Å, c = 5.210 Å
   Mg (0.000, 0.665, 0.000): 10 Mg at 3.18–3.21 Å, 2 Sb at 3.20 Å
   Mg (0.667, 0.333, 0.500): 9 Mg at 3.19 Å, 3 Sb at 3.19 Å
   Sb (0.000, 0.000, 0.500): 12 Mg at 3.19 Å
C) R32, 136.5 Å³ per formula unit, relative energy 0 meV/atom; a = 5.457 Å, c = 15.874 Å
   Mg (0.664, 0.000, 0.000): 10 Mg at 3.14–3.26 Å, 2 Sb at 3.21 Å
   Mg (0.000, 0.000, 0.830): 3 Sb at 3.15 Å, 9 Mg at 3.15–3.26 Å
   Sb (0.667, 0.333, 0.833): 12 Mg at 3.15–3.21 Å
D) Amm2, 137.8 Å³ per formula unit, relative energy 19 meV/atom; a = 5.167 Å, b = 3.296 Å, c = 16.187 Å
   Mg (0.000, 0.000, 1.000): 12 Mg at 3.13–3.30 Å
   Mg (0.000, 0.000, 0.667): 8 Mg at 3.18–3.30 Å, 4 Sb at 3.20 Å
   Mg (0.000, 0.500, 0.835): 10 Mg at 3.13–3.30 Å, 2 Sb at 3.15 Å
   Mg (0.500, 0.000, 0.888): 2 Sb at 3.13 Å, 10 Mg at 3.14–3.30 Å
   Mg (0.500, 0.000, 0.553): 10 Mg at 3.14–3.30 Å, 2 Sb at 3.22 Å
   Sb (0.500, 0.500, 0.724): 10 Mg at 3.13–3.22 Å, 2 Sb at 3.30 Å

---

## Isostructural Mg14GSb, G = Cr, Mn, Fe, Cu and Zn, P-6m2 (No. 187) (±1.2 kcal/mol per atom)

| compound | a (Å) | c (Å) | volume per formula unit (Å³) | energy of formation (kcal/mol) |
| --- | --- | --- | --- | --- |
| Mg14CrSb | 6.314 | 10.199 | 352.1 | 8 |
| Mg14MnSb | 6.315 | 10.220 | 352.9 | -5 |
| Mg14FeSb | 6.284 | 10.098 | 345.3 | 11 |
| Mg14CuSb | 6.273 | 10.159 | 346.2 | -6 |
| Mg14ZnSb | 6.297 | 10.271 | 352.7 | -12 |

---

## Crystal structures of Mg2Sb (±0.5 kcal/mol)

A) I4/mmm, 69.1 Å³ per formula unit, energy above the lowest 0.0 kcal/mol; a = 4.321 Å, c = 14.805 Å
   Mg (0.500, 0.000, 0.500): 4 Sb at 3.01 Å, 8 Mg at 3.06–3.25 Å
   Mg (0.000, 0.000, 0.336): 5 Sb at 2.89–3.07 Å, 4 Mg at 3.25 Å
   Sb (0.500, 0.500, 0.359): 9 Mg at 2.89–3.07 Å
B) R32, 69.9 Å³ per formula unit, energy above the lowest 18.8 kcal/mol; a = 5.659 Å, c = 15.124 Å
   Mg (0.667, 0.986, 0.333): 4 Sb at 3.02–3.31 Å, 8 Mg at 3.13–3.40 Å
   Mg (0.000, 0.000, 0.500): 6 Mg at 3.13 Å, 6 Sb at 3.27 Å
   Sb (0.333, 0.667, 0.515): 9 Mg at 3.02–3.31 Å, 3 Sb at 3.30 Å
C) P6_3/mmc, 73.3 Å³ per formula unit, energy above the lowest 23.2 kcal/mol; a = 3.518 Å, c = 13.683 Å
   Mg (0.667, 0.333, 0.413): 3 Sb at 3.02 Å, 9 Mg at 3.13–3.52 Å
   Sb (0.333, 0.667, 0.250): 6 Mg at 3.02 Å

---

## Crystal structures of LiMgSb (±7 meV/atom)

1) F-43m, 70.6 Å³ per formula unit, energy above the lowest 212 meV/atom
   Li: 4 Mg at 2.84 Å, 6 Sb at 3.28 Å
   Mg: 4 Sb at 2.84 Å, 4 Li at 2.84 Å
   Sb: 4 Mg at 2.84 Å, 6 Li at 3.28 Å
2) F-43m, 71.5 Å³ per formula unit, energy above the lowest 0 meV/atom
   Li: 4 Sb at 2.85 Å, 6 Mg at 3.29 Å
   Mg: 4 Sb at 2.85 Å, 6 Li at 3.29 Å
   Sb: 4 Mg at 2.85 Å, 4 Li at 2.85 Å

---

## Crystal structures of MgSb2

A) Amm2, 76.7 Å³ per formula unit, relative energy 54 meV/atom
   Mg: 8 Sb at 2.97–3.17 Å
   Mg: 8 Sb at 2.97–3.16 Å
   Sb: 5 Sb at 2.97–3.22 Å, 3 Mg at 3.13–3.17 Å
   Sb: 5 Mg at 2.97–3.16 Å, 3 Sb at 3.12–3.22 Å
   Sb: 5 Mg at 2.97–3.16 Å, 3 Sb at 3.15 Å
   Sb: 5 Sb at 2.97–3.16 Å, 3 Mg at 3.15 Å
B) P2_1/m, 76.3 Å³ per formula unit, relative energy 65 meV/atom
   Mg: 6 Sb at 2.94–3.13 Å, 2 Mg at 3.20 Å
   Sb: 4 Mg at 2.94–3.13 Å, 3 Sb at 3.08–3.20 Å
   Sb: 5 Sb at 2.99–3.20 Å, 2 Mg at 3.07–3.11 Å
C) C2/m, 80.6 Å³ per formula unit, relative energy 55 meV/atom
   Mg: 5 Sb at 2.89–2.99 Å, 2 Mg at 3.20 Å
   Sb: 3 Sb at 2.86–3.20 Å, 3 Mg at 2.89–2.99 Å
   Sb: 3 Sb at 2.86–3.20 Å, 2 Mg at 2.95 Å
D) Cm, 79.2 Å³ per formula unit, relative energy 0 meV/atom
   Mg: 6 Sb at 2.91–3.07 Å
   Mg: 6 Sb at 2.89–3.05 Å
   Sb: 6 Sb at 2.85–3.25 Å
   Sb: 5 Mg at 3.01–3.05 Å, 1 Sb at 3.07 Å
   Sb: 5 Mg at 3.00–3.07 Å, 1 Sb at 3.07 Å
   Sb: 4 Sb at 2.85–3.25 Å, 2 Mg at 2.89–2.91 Å
E) C2/m, 78.0 Å³ per formula unit, relative energy 82 meV/atom
   Mg: 5 Sb at 2.96–3.02 Å, 5 Mg at 3.17–3.38 Å
   Sb: 3 Sb at 2.93–3.17 Å, 3 Mg at 2.96–3.01 Å
   Sb: 3 Sb at 2.93–3.17 Å, 2 Mg at 3.02 Å
F) Imm2, 76.3 Å³ per formula unit, relative energy 12 meV/atom
   Mg: 7 Sb at 2.96–3.21 Å, 1 Mg at 3.28 Å
   Mg: 7 Sb at 2.96–3.21 Å, 1 Mg at 3.28 Å
   Sb: 4 Mg at 2.96–3.08 Å, 4 Sb at 3.13–3.30 Å
   Sb: 6 Sb at 2.96–3.13 Å, 2 Mg at 3.21 Å
   Sb: 4 Mg at 2.96–3.09 Å, 4 Sb at 3.12–3.30 Å
   Sb: 4 Sb at 2.96–3.21 Å, 4 Mg at 3.12 Å

---

## Crystal structures of MgSb4O10 (±2 kcal/mol)

a) P1, 195.9 Å³ per formula unit, energy above the lowest 0.0 kcal/mol
   Mg: 6 O at 2.00–2.25 Å
   Sb: 3 to 6 O at 1.88–2.13 Å
   O: 1 to 3 Sb at 1.88–2.13 Å, 0 to 2 Mg at 2.00–2.25 Å

b) C2, 180.0 Å³ per formula unit, energy above the lowest 5.1 kcal/mol
   Mg: 6 O at 2.03–2.07 Å
   Sb: 6 O at 1.93–2.40 Å
   O: 2 to 3 Sb at 1.93–2.40 Å, 0 to 1 Mg at 2.03–2.07 Å

c) P1, 200.2 Å³ per formula unit, energy above the lowest 30.4 kcal/mol
   Mg: 6 O at 2.03–2.10 Å
   Sb: 4 to 6 O at 1.88–2.43 Å
   O: 2 Sb at 1.88–2.43 Å, 0 to 1 Mg at 2.03–2.10 Å

---

## Relaxed crystal structures (±0.05 eV/atom)

### MgSb2
Space group P-1 (No. 2), 6 atoms in the conventional cell
Cell: a = 3.212 Å, b = 5.788 Å, c = 8.580 Å, α = 80.69 °, β = 80.07 °, γ = 84.29 °
Mg ×2 at 0.7295 0.8054 0.6452
Sb ×2 at 0.0549 0.7638 0.9459
Sb ×2 at 0.5587 0.3136 0.6428
Volume 77.3 Å³ per formula unit, formation energy -0.091 eV/atom

### Mg14SiSb
Space group Amm2 (No. 38), 32 atoms in the conventional cell
Cell: a = 10.152 Å, b = 6.421 Å, c = 10.834 Å
Mg ×2 at 0.0000 0.5000 0.6637
Mg ×2 at 0.0000 0.0000 0.6632
Mg ×4 at 0.5000 0.2492 0.9125
Mg ×4 at 0.0000 0.2518 0.9159
Mg ×8 at 0.2589 0.2439 0.0848
Mg ×4 at 0.2550 0.5000 0.8327
Mg ×4 at 0.2473 0.0000 0.8352
Si ×2 at 0.5000 0.5000 0.6728
Sb ×2 at 0.5000 0.0000 0.6684
Volume 353.1 Å³ per formula unit, formation energy 0.009 eV/atom

### Mg6SiSb
Space group Amm2 (No. 38), 16 atoms in the conventional cell
Cell: a = 4.952 Å, b = 5.868 Å, c = 12.356 Å
Mg ×4 at 0.0000 0.2427 0.0817
Mg ×2 at 0.0000 0.0000 0.3214
Mg ×4 at 0.5000 0.7441 0.4068
Mg ×2 at 0.5000 0.0000 0.1838
Si ×2 at 0.0000 0.5000 0.3912
Sb ×2 at 0.5000 0.5000 0.1267
Volume 179.5 Å³ per formula unit, formation energy -0.032 eV/atom

---

## Crystal structures of MgSb2O5 (±7 meV/atom)

A) P-1, 99.7 Å³ per formula unit, relative energy 52 meV/atom
   Mg: 7 O at 2.09–2.36 Å
   Sb: 4 O at 1.99–2.40 Å
   Sb: 6 O at 1.96–2.04 Å
   O: 2 Sb at 1.99–2.02 Å, 2 Mg at 2.19–2.36 Å
   O: 2 Sb at 2.03–2.14 Å, 1 Mg at 2.27 Å
   O: 2 Sb at 2.00 Å, 1 Mg at 2.09 Å
   O: 2 Sb at 1.96–1.97 Å, 1 Mg at 2.15 Å
   O: 2 Sb at 2.04–2.40 Å, 2 Mg at 2.12–2.18 Å

B) P2_1, 107.3 Å³ per formula unit, relative energy 0 meV/atom
   Mg: 6 O at 2.00–2.27 Å
   Sb: 3 O at 1.97–2.08 Å
   Sb: 6 O at 1.92–2.06 Å
   O: 1 Sb at 1.92 Å, 2 Mg at 2.09–2.13 Å
   O: 2 Sb at 1.97 Å, 1 Mg at 2.27 Å
   O: 2 Sb at 2.01–2.06 Å, 1 Mg at 2.15 Å
   O: 2 Sb at 1.99–2.03 Å, 1 Mg at 2.00 Å
   O: 2 Sb at 2.01–2.08 Å, 1 Mg at 2.26 Å